# K2NaGaJ6 (Fm-3m), J = F, Cl and Br (calculated, ±0.03 eV per atom)

compound   a (Å)   volume per formula unit (Å³)  J–Ga distance (Å)  energy of formation (eV per formula unit)
K2NaGaF6   8.174   136.5                         1.88               -31.17
K2NaGaCl6  9.990   249.3                         2.34               -18.78
K2NaGaBr6  10.622  299.6                         2.50               -14.91